## Relaxed crystal structures (computed, ±0.03 eV/atom)

### Hg3CrF6
Space group P1 (No. 1), 10 atoms in the conventional cell
Cell: a = 5.291 Å, b = 5.711 Å, c = 7.205 Å, α = 80.44 °, β = 69.32 °, γ = 62.46 °
Cr ×1; neighbours 6 F at 1.90–1.91 Å
Hg ×1; neighbours 6 F at 2.22–2.33 Å
Hg ×1; neighbours 2 Hg at 2.72–2.75 Å
Hg ×1; neighbours 2 Hg at 2.72–2.75 Å
F ×1; neighbours 1 Cr at 1.90 Å, 1 Hg at 2.29 Å
F ×1; neighbours 1 Cr at 1.90 Å, 1 Hg at 2.29 Å
F ×1; neighbours 1 Cr at 1.91 Å, 1 Hg at 2.22 Å
F ×1; neighbours 1 Cr at 1.91 Å, 1 Hg at 2.22 Å
F ×1; neighbours 1 Cr at 1.90 Å, 1 Hg at 2.33 Å
F ×1; neighbours 1 Cr at 1.90 Å, 1 Hg at 2.33 Å
Volume 180.6 Å³ per formula unit, formation energy -1.819 eV/atom

### SrHfSnVO6
Space group F-43m (No. 216), 40 atoms in the conventional cell
Cell: a = 7.935 Å
Sr ×4; neighbours 12 O at 2.81 Å
Hf ×4; neighbours 6 O at 2.05 Å
V ×4; neighbours 6 O at 1.91 Å
Sn ×4; neighbours 12 O at 2.81 Å
O ×24; neighbours 1 V at 1.91 Å, 1 Hf at 2.05 Å, 2 Sn at 2.81 Å, 2 Sr at 2.81 Å
Volume 124.9 Å³ per formula unit, formation energy -2.786 eV/atom